# Isostructural Cs2NaRCl6, R = Al, Ga and Tl, Fm-3m (No. 225) (calculated, ±0.03 eV/atom)

compound,a (Å),volume per formula unit (Å³),R–Cl distance (Å),energy of formation (eV/atom)
Cs2NaAlCl6,10.159,262.1,2.33,-2.173
Cs2NaGaCl6,10.211,266.2,2.36,-1.967
Cs2NaTlCl6,10.511,290.3,2.55,-1.762